## Relaxed crystal structure (calculated, from a machine-learned potential, ±1.2 kcal/mol per atom)

ScPt2Al
Space group Fm-3m (No. 225), 16 atoms in the conventional cell
Cell: a = 6.317 Å
Sc ×4 at 0.5000 0.5000 0.0000; neighbours 8 Pt at 2.74 Å, 6 Al at 3.16 Å
Al ×4 at 0.5000 0.5000 0.5000; neighbours 8 Pt at 2.74 Å, 6 Sc at 3.16 Å
Pt ×8 at 0.2500 0.2500 0.2500; neighbours 4 Al at 2.74 Å, 4 Sc at 2.74 Å, 6 Pt at 3.16 Å
Volume 63.0 Å³ per formula unit, formation energy -101 kcal/mol
Same arrangement of atoms: Er2OsCd, Nb2TcFe, Hf2ReRh, V2WRe

* * *

## Relaxed crystal structures (±5 kJ/mol per atom)

### Cs2KAgF6
Space group Fm-3m (No. 225), 40 atoms in the conventional cell
Cell: a = 9.113 Å
Cs ×8 at 0.7500 0.2500 0.7500; neighbours 12 F at 3.23 Å
K ×4 at 0.0000 0.0000 0.0000; neighbours 6 F at 2.51 Å
Ag ×4 at 0.5000 0.0000 0.0000; neighbours 6 F at 2.05 Å
F ×24 at 0.0000 0.2756 0.0000; neighbours 1 Ag at 2.05 Å, 1 K at 2.51 Å, 4 Cs at 3.23 Å
Volume 189.2 Å³ per formula unit, formation energy −2176 kJ/mol

### Li2Mg
Space group C2/c (No. 15), 12 atoms in the conventional cell
Cell: a = 9.061 Å, b = 5.412 Å, c = 5.948 Å, β = 122.35 °
Li ×8 at 0.8343 0.4070 0.2497; neighbours 7 Li at 3.00–3.14 Å, 5 Mg at 3.03–3.11 Å
Mg ×4 at 0.5000 0.5953 0.7500; neighbours 10 Li at 3.03–3.11 Å, 2 Mg at 3.15 Å
Volume 61.6 Å³ per formula unit, formation energy −8 kJ/mol

### Cs3AsF6
Space group Fm-3m (No. 225), 40 atoms in the conventional cell
Cell: a = 9.604 Å
Cs ×8 at 0.2500 0.2500 0.7500; neighbours 12 F at 3.41 Å
Cs ×4 at 0.5000 0.5000 0.0000; neighbours 6 F at 2.76 Å
As ×4 at 0.0000 0.5000 0.0000; neighbours 6 F at 2.04 Å
F ×24 at 0.0000 0.0000 0.7123; neighbours 1 As at 2.04 Å, 5 Cs at 2.76–3.41 Å
Volume 221.4 Å³ per formula unit, formation energy −2520 kJ/mol